Relaxed crystal structures (computed, machine-learned potential, ±0.05 eV/atom)

### MgI3
Space group P6_3/mmc (No. 194), 8 atoms in the conventional cell
Cell: a = 10.738 Å, c = 3.435 Å
Mg ×2 at 0.6667 0.3333 0.2500; neighbours 6 I at 2.90 Å
I ×6 at 0.2079 0.4159 0.2500; neighbours 2 Mg at 2.90 Å
Volume 171.5 Å³ per formula unit, formation energy -0.634 eV/atom

### AlW3F15
Space group P-1 (No. 2), 38 atoms in the conventional cell
Cell: a = 5.527 Å, b = 9.691 Å, c = 9.850 Å, α = 92.89 °, β = 101.82 °, γ = 91.75 °
Al ×2 at 0.5739 0.7252 0.2565; neighbours 4 F at 1.64–1.73 Å
W ×1 at 0.0000 0.5000 0.0000; neighbours 6 F at 1.87–2.07 Å
W ×2 at 0.9518 0.5464 0.6598; neighbours 7 F at 1.85–2.14 Å
W ×1 at 0.0000 0.0000 0.0000; neighbours 6 F at 1.83–2.06 Å
W ×2 at 0.9971 0.9623 0.6618; neighbours 7 F at 1.86–2.11 Å
F ×2 at 0.4934 0.7008 0.0873; neighbours 1 Al at 1.64 Å
F ×2 at 0.0099 0.7553 0.7045; neighbours 2 W at 2.05–2.07 Å
F ×2 at 0.3451 0.6960 0.3364; neighbours 1 Al at 1.65 Å
F ×2 at 0.8154 0.4317 0.1485; neighbours 2 W at 2.05–2.07 Å
F ×2 at 0.7557 0.5324 0.8255; neighbours 2 W at 2.00–2.14 Å
F ×2 at 0.8378 0.4165 0.4791; neighbours 2 W at 2.01–2.10 Å
F ×2 at 0.2407 0.1345 0.0633; neighbours 1 W at 1.83 Å
F ×2 at 0.2951 0.1097 0.6988; neighbours 1 Al at 1.73 Å, 1 W at 2.11 Å
F ×2 at 0.3241 0.1011 0.4181; neighbours 1 W at 1.86 Å
F ×2 at 0.9808 0.6792 0.0764; neighbours 1 W at 1.87 Å
F ×2 at 0.6530 0.6163 0.5779; neighbours 1 W at 1.85 Å
F ×2 at 0.8228 0.6267 0.3214; neighbours 1 Al at 1.73 Å, 1 W at 2.11 Å
F ×2 at 0.7977 0.0645 0.1417; neighbours 2 W at 2.04–2.07 Å
F ×2 at 0.8597 0.0743 0.8089; neighbours 2 W at 2.05 Å
F ×2 at 0.9013 0.1078 0.5196; neighbours 2 W at 2.04–2.07 Å
Volume 257.6 Å³ per formula unit, formation energy -2.520 eV/atom

### CsTiI3
Space group P6_3/mmc (No. 194), 10 atoms in the conventional cell
Cell: a = 8.110 Å, c = 6.744 Å
Cs ×2 at 0.3333 0.6667 0.7500; neighbours 12 I at 4.06–4.11 Å
Ti ×2 at 0.0000 0.0000 0.5000; neighbours 6 I at 2.88 Å
I ×6 at 0.1666 0.3333 0.2500; neighbours 2 Ti at 2.88 Å, 4 Cs at 4.06–4.11 Å
Volume 192.1 Å³ per formula unit, formation energy -1.281 eV/atom

### Mg3Ir
Space group P6_3cm (No. 185), 24 atoms in the conventional cell
Cell: a = 7.840 Å, c = 8.200 Å
Mg ×6 at 0.3727 0.0000 0.9118; neighbours 4 Ir at 2.72–3.10 Å, 9 Mg at 2.88–3.40 Å
Mg ×4 at 0.3333 0.6667 0.6971; neighbours 3 Ir at 2.66 Å, 9 Mg at 3.00–3.40 Å
Mg ×2 at 0.0000 0.0000 0.8080; neighbours 3 Ir at 2.63 Å, 9 Mg at 2.96–3.11 Å
Mg ×6 at 0.7146 0.0000 0.0708; neighbours 4 Ir at 2.72–3.34 Å, 8 Mg at 2.88–3.11 Å
Ir ×6 at 0.3275 0.3275 0.7409; neighbours 11 Mg at 2.63–3.34 Å
Volume 72.8 Å³ per formula unit, formation energy -0.265 eV/atom

### KB3SeO7
Space group P2_1/c (No. 14), 48 atoms in the conventional cell
Cell: a = 4.537 Å, b = 17.459 Å, c = 8.609 Å, β = 95.87 °
K ×4 at 0.3283 0.6038 0.0645; neighbours 8 O at 2.63–2.97 Å
B ×4 at 0.2929 0.3924 0.2700; neighbours 4 O at 1.46–1.49 Å
B ×4 at 0.4769 0.2620 0.2378; neighbours 3 O at 1.34–1.38 Å
B ×4 at 0.4775 0.1872 0.9948; neighbours 3 O at 1.35–1.38 Å
Se ×4 at 0.8001 0.4851 0.3116; neighbours 3 O at 1.62–1.75 Å
O ×4 at 0.9736 0.4069 0.2319; neighbours 1 B at 1.47 Å, 1 Se at 1.75 Å, 1 K at 2.78 Å
O ×4 at 0.8702 0.5573 0.2028; neighbours 1 Se at 1.62 Å, 2 K at 2.63–2.74 Å
O ×4 at 0.4515 0.4616 0.2208; neighbours 1 B at 1.49 Å, 1 Se at 1.74 Å, 2 K at 2.85–2.97 Å
O ×4 at 0.3592 0.3270 0.1747; neighbours 2 B at 1.34–1.46 Å, 1 K at 2.88 Å
O ×4 at 0.5472 0.2542 0.3973; neighbours 2 B at 1.38 Å, 1 K at 2.70 Å
O ×4 at 0.5254 0.1976 0.1533; neighbours 2 B at 1.37 Å, 1 K at 2.95 Å
O ×4 at 0.3694 0.1200 0.9372; neighbours 2 B at 1.35–1.46 Å
Volume 169.6 Å³ per formula unit, formation energy -2.252 eV/atom

### ZnCuV2O7
Space group C2 (No. 5), 44 atoms in the conventional cell
Cell: a = 7.569 Å, b = 8.126 Å, c = 10.100 Å, β = 110.72 °
V ×4 at 0.2243 0.7302 0.5356; neighbours 4 O at 1.66–1.78 Å
V ×4 at 0.7590 0.2629 0.9556; neighbours 4 O at 1.65–1.77 Å
Zn ×4 at 0.3353 0.4302 0.7703; neighbours 5 O at 1.98–2.10 Å
Cu ×4 at 0.6991 0.5773 0.7380; neighbours 5 O at 1.92–2.22 Å
O ×4 at 0.3881 0.6094 0.6494; neighbours 1 V at 1.68 Å, 1 Zn at 2.03 Å, 1 Cu at 2.22 Å
O ×4 at 0.6211 0.4188 0.8547; neighbours 1 V at 1.73 Å, 1 Cu at 1.97 Å, 1 Zn at 2.03 Å
O ×4 at 0.7612 0.2571 0.3751; neighbours 1 V at 1.75 Å, 1 Cu at 1.94 Å, 1 Zn at 1.98 Å
O ×4 at 0.2119 0.7374 0.1083; neighbours 1 V at 1.71 Å, 1 Cu at 1.95 Å, 1 Zn at 2.10 Å
O ×2 at 0.0000 0.6348 0.5000; neighbours 2 V at 1.78 Å
O ×2 at 0.0000 0.3170 0.0000; neighbours 2 V at 1.77 Å
O ×4 at 0.7230 0.4115 0.6100; neighbours 1 V at 1.66 Å, 1 Cu at 1.92 Å
O ×4 at 0.2173 0.5895 0.8641; neighbours 1 V at 1.65 Å, 1 Zn at 1.99 Å
Volume 145.3 Å³ per formula unit, formation energy -1.987 eV/atom

### MgCrSbO4
Space group Cm (No. 8), 14 atoms in the conventional cell
Cell: a = 10.705 Å, b = 3.763 Å, c = 5.136 Å, β = 118.66 °
Mg ×2 at 0.8262 0.0000 0.2829; neighbours 4 O at 1.94–2.12 Å
Cr ×2 at 0.7309 0.5000 0.6939; neighbours 5 O at 1.94–1.97 Å
Sb ×2 at 0.5130 0.5000 0.0092; neighbours 5 O at 1.96–2.41 Å
O ×2 at 0.5284 0.5000 0.4043; neighbours 1 Mg at 1.94 Å, 1 Cr at 1.95 Å, 1 Sb at 1.96 Å
O ×2 at 0.7587 0.5000 0.3474; neighbours 1 Cr at 1.94 Å, 2 Mg at 2.10 Å, 1 Sb at 2.36 Å
O ×2 at 0.9312 0.5000 0.9879; neighbours 1 Cr at 1.94 Å, 2 Sb at 2.06 Å
O ×2 at 0.7594 0.0000 0.8219; neighbours 2 Cr at 1.97 Å, 1 Mg at 2.12 Å, 1 Sb at 2.41 Å
Volume 90.8 Å³ per formula unit, formation energy -1.924 eV/atom

### RbKMn2Ga4H8P6O28
Space group C2 (No. 5), 100 atoms in the conventional cell
Cell: a = 13.472 Å, b = 10.142 Å, c = 8.845 Å, β = 107.99 °
K ×2 at 0.5000 0.8615 0.0000; neighbours 8 O at 2.90–3.48 Å
Rb ×2 at 0.5000 0.1391 0.5000; neighbours 12 O at 2.95–3.67 Å
Mn ×2 at 0.5000 0.2180 0.0000; neighbours 6 O at 2.07–2.25 Å
Mn ×2 at 0.5000 0.7825 0.5000; neighbours 6 O at 2.06–2.25 Å
Ga ×4 at 0.8302 0.9259 0.1798; neighbours 5 O at 1.84–2.00 Å
Ga ×4 at 0.1702 0.0744 0.3200; neighbours 5 O at 1.84–2.00 Å
P ×2 at 0.5000 0.4999 0.5000; neighbours 4 O at 1.53 Å
P ×2 at 0.5000 0.5028 0.0000; neighbours 4 O at 1.53 Å
P ×4 at 0.7108 0.1250 0.9272; neighbours 4 O at 1.51–1.55 Å
P ×4 at 0.2871 0.8729 0.5716; neighbours 4 O at 1.51–1.55 Å
H ×4 at 0.3453 0.1191 0.7408; neighbours 1 O at 0.97 Å
H ×4 at 0.6514 0.8814 0.7636; neighbours 1 O at 0.98 Å
H ×4 at 0.3521 0.2673 0.6947; neighbours 1 O at 0.98 Å
H ×4 at 0.6453 0.7334 0.8090; neighbours 1 O at 0.98 Å
O ×4 at 0.7285 0.0430 0.7919; neighbours 1 P at 1.54 Å, 1 Ga at 1.94 Å, 1 Rb at 3.49 Å
O ×4 at 0.2712 0.9548 0.7083; neighbours 1 P at 1.54 Å, 1 Ga at 1.94 Å, 1 K at 3.48 Å
O ×4 at 0.6019 0.0962 0.9322; neighbours 1 P at 1.51 Å, 1 Mn at 2.07 Å, 1 K at 2.90 Å, 1 Rb at 3.67 Å
O ×4 at 0.3957 0.9001 0.5652; neighbours 1 P at 1.51 Å, 1 Mn at 2.06 Å, 1 Rb at 2.95 Å
O ×4 at 0.3927 0.1939 0.7541; neighbours 2 H at 0.97 Å, 1 Mn at 2.22 Å, 1 Rb at 3.08 Å
O ×4 at 0.6036 0.8070 0.7520; neighbours 2 H at 0.98 Å, 1 Mn at 2.25 Å, 1 K at 2.99 Å
O ×4 at 0.2330 0.7714 0.9076; neighbours 1 P at 1.53 Å, 1 Ga at 1.84 Å
O ×4 at 0.7636 0.2267 0.5902; neighbours 1 P at 1.54 Å, 1 Ga at 1.84 Å, 1 Rb at 3.51 Å
O ×4 at 0.4414 0.4080 0.3653; neighbours 1 P at 1.53 Å, 1 Ga at 1.86 Å, 1 Rb at 2.98 Å
O ×4 at 0.5592 0.5953 0.1341; neighbours 1 P at 1.53 Å, 1 Ga at 1.86 Å, 1 K at 2.96 Å
O ×4 at 0.7942 0.0899 0.0871; neighbours 1 P at 1.55 Å, 1 Ga at 1.85 Å
O ×4 at 0.2035 0.9098 0.4126; neighbours 1 P at 1.55 Å, 1 Ga at 1.85 Å
O ×4 at 0.4286 0.5961 0.5525; neighbours 1 P at 1.54 Å, 1 Ga at 2.00 Å, 1 Mn at 2.23 Å
O ×4 at 0.5708 0.4063 0.9468; neighbours 1 P at 1.54 Å, 1 Ga at 2.00 Å, 1 Mn at 2.25 Å
Volume 574.8 Å³ per formula unit, formation energy -2.198 eV/atom


Relaxed crystal structures (±1.2 kcal/mol per atom)

### KCoAs3F18
Space group Pnma (No. 62), 92 atoms in the conventional cell
Cell: a = 10.319 Å, b = 13.618 Å, c = 9.357 Å
K ×4 at 0.4169 0.2500 0.0150; neighbours 9 F at 2.65–3.15 Å
Co ×4 at 0.5000 0.0000 0.5000; neighbours 6 F at 2.02 Å
As ×4 at 0.5166 0.2500 0.6253; neighbours 6 F at 1.70–1.77 Å
As ×8 at 0.7007 0.0533 0.1930; neighbours 6 F at 1.69–1.78 Å
F ×8 at 0.5183 0.1203 0.6255; neighbours 1 As at 1.77 Å, 1 Co at 2.02 Å
F ×4 at 0.3699 0.2500 0.7081; neighbours 1 As at 1.70 Å, 1 K at 2.91 Å
F ×4 at 0.5888 0.2500 0.7887; neighbours 1 As at 1.70 Å, 1 K at 2.76 Å
F ×4 at 0.6658 0.2500 0.5455; neighbours 1 As at 1.71 Å, 1 K at 2.65 Å
F ×4 at 0.4450 0.2500 0.4622; neighbours 1 As at 1.70 Å
F ×8 at 0.5773 0.0649 0.3243; neighbours 1 As at 1.78 Å, 1 Co at 2.03 Å
F ×8 at 0.7767 0.9660 0.2907; neighbours 1 As at 1.69 Å
F ×8 at 0.6145 0.9646 0.1068; neighbours 1 As at 1.70 Å, 1 K at 3.15 Å
F ×8 at 0.8226 0.0471 0.0608; neighbours 1 As at 1.77 Å, 1 Co at 2.02 Å
F ×8 at 0.6237 0.1412 0.0955; neighbours 1 As at 1.70 Å, 1 K at 2.70 Å
F ×8 at 0.7873 0.1420 0.2798; neighbours 1 As at 1.71 Å, 1 K at 2.76 Å
Volume 328.7 Å³ per formula unit, formation energy -1274 kcal/mol

---

### Na2US3
Space group C2/m (No. 12), 24 atoms in the conventional cell
Cell: a = 6.954 Å, b = 12.037 Å, c = 6.944 Å, β = 109.64 °
Na ×2 at 0.0000 0.0000 0.5000; neighbours 6 S at 2.89 Å
Na ×2 at 0.5000 0.0000 0.0000; neighbours 6 S at 2.80–2.97 Å
Na ×4 at 0.5000 0.3401 0.0000; neighbours 6 S at 2.85–2.98 Å
U ×4 at 0.5000 0.1673 0.5000; neighbours 6 S at 2.70 Å
S ×4 at 0.7242 0.0000 0.7322; neighbours 2 U at 2.72 Å, 4 Na at 2.80–2.91 Å
S ×8 at 0.7453 0.1769 0.2692; neighbours 2 U at 2.70 Å, 4 Na at 2.85–2.98 Å
Volume 136.8 Å³ per formula unit, formation energy -237 kcal/mol

---

### NdNi2Bi2
Space group P4/nmm (No. 129), 10 atoms in the conventional cell, origin choice 2
Cell: a = 4.582 Å, c = 9.997 Å
Nd ×2 at 0.2500 0.2500 0.7657; neighbours 9 Ni at 3.28–3.89 Å, 9 Bi at 3.42–3.60 Å, 4 Nd at 4.58 Å
Ni ×2 at 0.2500 0.2500 0.3767; neighbours 5 Bi at 2.51–2.60 Å, 5 Nd at 3.54–3.89 Å
Ni ×2 at 0.7500 0.2500 0.0000; neighbours 4 Bi at 2.61 Å, 4 Nd at 3.28 Å
Bi ×2 at 0.2500 0.2500 0.1258; neighbours 5 Ni at 2.51–2.61 Å, 5 Nd at 3.42–3.60 Å
Bi ×2 at 0.7500 0.2500 0.5000; neighbours 4 Ni at 2.60 Å, 4 Bi at 3.24 Å, 4 Nd at 3.51 Å
Volume 105.0 Å³ per formula unit, formation energy -53 kcal/mol